Relaxed crystal structures (calculated, ±0.05 eV/atom)

### CaCu2Si2
Space group I4/mmm (No. 139), 10 atoms in the conventional cell
Cell: a = 4.040 Å, c = 9.879 Å
Ca ×2 at 0.5000 0.5000 0.5000
Cu ×4 at 0.0000 0.5000 0.2500
Si ×4 at 0.5000 0.5000 0.1190
Volume 80.6 Å³ per formula unit, formation energy -0.369 eV/atom
Same arrangement of atoms: HoPd2Si2, HfCo2Si2, SrAg2Si2, LaAg2Ge2

---

### Sn2OF2
Space group C2/m (No. 12), 20 atoms in the conventional cell
Cell: a = 9.243 Å, b = 8.017 Å, c = 5.007 Å, β = 97.26 °
Sn ×4 at 0.0000 0.7037 0.0000
Sn ×4 at 0.7158 0.5000 0.5114
O ×4 at 0.8930 0.5000 0.8030
F ×8 at 0.1751 0.3214 0.7018
Volume 92.0 Å³ per formula unit, formation energy -2.003 eV/atom

---

### Fe2O3F
Space group Pmc2_1 (No. 26), 12 atoms in the conventional cell
Cell: a = 2.869 Å, b = 4.767 Å, c = 9.691 Å
Fe ×2 at 0.0000 0.7161 0.8534
Fe ×2 at 0.5000 0.2076 0.6431
O ×2 at 0.0000 0.4076 0.7197
O ×2 at 0.0000 0.0703 0.5372
O ×2 at 0.5000 0.9138 0.7757
F ×2 at 0.5000 0.5060 0.9591
Volume 66.3 Å³ per formula unit, formation energy -1.618 eV/atom

---

### Rb4TiO4
Space group P2_1/c (No. 14), 36 atoms in the conventional cell
Cell: a = 10.938 Å, b = 6.817 Å, c = 10.974 Å, β = 111.98 °
Rb ×4 at 0.5730 0.3029 0.2058
Rb ×4 at 0.6288 0.8234 0.1100
Rb ×4 at 0.8377 0.6080 0.4227
Rb ×4 at 0.9355 0.0819 0.2974
Ti ×4 at 0.7591 0.3695 0.0111
O ×4 at 0.6919 0.9672 0.3671
O ×4 at 0.6447 0.1629 0.9875
O ×4 at 0.7820 0.4980 0.1643
O ×4 at 0.9178 0.2698 0.0255
Volume 189.7 Å³ per formula unit, formation energy -2.239 eV/atom

---

Relaxed crystal structures (±0.7 kcal/mol per atom)

TlMgNbBr4O
Space group Cm (No. 8), 16 atoms in the conventional cell
Cell: a = 14.728 Å, b = 3.814 Å, c = 7.290 Å, β = 105.87 °
Mg ×2 at 0.1908 0.0000 0.1178; neighbours 5 Br at 2.56–2.67 Å
Nb ×2 at 0.4995 0.0000 0.5151; neighbours 2 O at 1.93 Å, 4 Br at 2.63–2.97 Å
Tl ×2 at 0.4668 0.5000 0.9067; neighbours 1 O at 2.94 Å, 6 Br at 2.97–3.63 Å
Br ×2 at 0.3705 0.0000 0.1851; neighbours 1 Mg at 2.56 Å, 1 Nb at 2.63 Å, 2 Tl at 3.37 Å
Br ×2 at 0.1437 0.5000 0.3237; neighbours 2 Mg at 2.63 Å, 1 Nb at 2.84 Å
Br ×2 at 0.1675 0.5000 0.8524; neighbours 2 Mg at 2.67 Å, 1 Nb at 2.97 Å, 2 Tl at 3.63 Å
Br ×2 at 0.3439 0.0000 0.6378; neighbours 1 Nb at 2.68 Å, 2 Tl at 2.97 Å
O ×2 at 0.0184 0.0000 0.5448; neighbours 2 Nb at 1.93 Å, 1 Tl at 2.94 Å
Volume 196.9 Å³ per formula unit, formation energy -239 kcal/mol

Na12Cu7O14
Space group Cm (No. 8), 66 atoms in the conventional cell
Cell: a = 8.137 Å, b = 19.626 Å, c = 5.670 Å, β = 111.08 °
Na ×4 at 0.6111 0.7731 0.3891; neighbours 5 O at 2.27–2.57 Å
Na ×4 at 0.8814 0.6513 0.6069; neighbours 5 O at 2.29–2.59 Å
Na ×2 at 0.8727 0.5000 0.6108; neighbours 5 O at 2.31–2.46 Å
Na ×4 at 0.6214 0.9258 0.3932; neighbours 5 O at 2.29–2.55 Å
Na ×4 at 0.4338 0.6791 0.6395; neighbours 6 O at 2.28–2.96 Å
Na ×4 at 0.5566 0.5824 0.3375; neighbours 4 O at 2.29–2.45 Å
Na ×2 at 0.9439 0.0000 0.6698; neighbours 4 O at 2.29–2.35 Å
Cu ×4 at 0.2534 0.7132 0.9980; neighbours 4 O at 1.82–1.85 Å
Cu ×4 at 0.2360 0.5707 0.9733; neighbours 4 O at 1.91–1.96 Å
Cu ×4 at 0.7621 0.6433 0.0217; neighbours 4 O at 1.91–1.96 Å
Cu ×2 at 0.7610 0.5000 0.0297; neighbours 4 O at 1.94–1.98 Å
O ×4 at 0.2178 0.7831 0.7733; neighbours 2 Cu at 1.82–1.96 Å, 4 Na at 2.28–2.96 Å
O ×4 at 0.3128 0.7779 0.2495; neighbours 2 Cu at 1.84–1.96 Å, 4 Na at 2.27–2.84 Å
O ×4 at 0.1910 0.6486 0.7441; neighbours 2 Cu at 1.85–1.95 Å, 4 Na at 2.34–2.43 Å
O ×2 at 0.6787 0.0000 0.7254; neighbours 2 Cu at 1.91 Å, 4 Na at 2.29–2.34 Å
O ×4 at 0.6894 0.5726 0.7702; neighbours 2 Cu at 1.92–1.98 Å, 5 Na at 2.31–2.85 Å
O ×4 at 0.2892 0.6433 0.2258; neighbours 2 Cu at 1.83–1.96 Å, 4 Na at 2.32–2.57 Å
O ×2 at 0.3153 0.5000 0.2315; neighbours 2 Cu at 1.95 Å, 5 Na at 2.32–2.55 Å
O ×4 at 0.8182 0.5739 0.2742; neighbours 2 Cu at 1.91–1.94 Å, 4 Na at 2.29–2.33 Å
Volume 422.5 Å³ per formula unit, formation energy -962 kcal/mol

Ni3Bi2S2
Space group R-3m (No. 166), 21 atoms in the conventional cell
Cell: a = 5.752 Å, c = 13.010 Å
Ni ×9 at 0.8333 0.6667 0.1667; neighbours 2 S at 2.18 Å
Bi ×3 at 0.3333 0.6667 0.1667; neighbours 2 S at 2.92 Å
Bi ×3 at 0.0000 0.0000 0.0000; neighbours 6 S at 3.41 Å
S ×6 at 0.3333 0.6667 0.9420; neighbours 3 Ni at 2.18 Å, 4 Bi at 2.92–3.41 Å
Volume 124.3 Å³ per formula unit, formation energy -49 kcal/mol